## A3HSe2O8 in Cc (No. 9): A = K, Rb and Cs (computed, from a machine-learned potential, ±1.2 kcal/mol per atom)

{"compound": "K3HSe2O8", "a (Å)": "14.738", "b (Å)": "5.841", "c (Å)": "10.036", "β (°)": "103.6", "volume per formula unit (Å³)": "209.9", "A–O distance (Å)": "2.66", "energy of formation (kcal/mol)": "-477"}
{"compound": "Rb3HSe2O8", "a (Å)": "15.243", "b (Å)": "6.023", "c (Å)": "10.371", "β (°)": "102.8", "volume per formula unit (Å³)": "232.2", "A–O distance (Å)": "2.80", "energy of formation (kcal/mol)": "-479"}
{"compound": "Cs3HSe2O8", "a (Å)": "15.844", "b (Å)": "6.312", "c (Å)": "10.856", "β (°)": "102.4", "volume per formula unit (Å³)": "265.1", "A–O distance (Å)": "2.97", "energy of formation (kcal/mol)": "-484"}

* * *

## Cs3MnX5 in I4/mcm (No. 140): X = Cl, Br and I (±0.03 eV per atom)

{"compound": "Cs3MnCl5", "a (Å)": "9.042", "c (Å)": "14.803", "X–Mn distance (Å)": "2.35", "formation energy from the elements (eV per formula unit)": "-19.33"}
{"compound": "Cs3MnBr5", "a (Å)": "9.420", "c (Å)": "15.427", "X–Mn distance (Å)": "2.49", "formation energy from the elements (eV per formula unit)": "-16.69"}
{"compound": "Cs3MnI5", "a (Å)": "10.004", "c (Å)": "16.431", "X–Mn distance (Å)": "2.69", "formation energy from the elements (eV per formula unit)": "-13.71"}

* * *

## G3PdF6 in I4/mmm (No. 139): G = K, Rb and Cs (±3 kJ/mol per atom)

compound: K3PdF6, Rb3PdF6, Cs3PdF6
a (Å): 6.154, 6.355, 6.607
c (Å): 9.171, 9.454, 9.802
formation energy from the elements (kJ/mol): −2262, −2265, −2286